# Crystal structures (calculated, machine-learned potential, ±0.7 kcal/mol per atom)

Li6Co5P8O28
Space group P-1 (No. 2), 47 atoms in the conventional cell
Cell: a = 6.265 Å, b = 8.340 Å, c = 9.884 Å, α = 107.85 °, β = 90.42 °, γ = 92.69 °
Li ×1 at 0.0000 0.5000 0.5000
Li ×2 at 0.0204 0.1632 0.6038
Li ×2 at 0.0953 0.6113 0.1278
Li ×1 at 0.5000 0.5000 0.5000
Co ×2 at 0.3088 0.8874 0.6438
Co ×2 at 0.3566 0.8817 0.0588
Co ×1 at 0.5000 0.5000 0.0000
P ×2 at 0.1499 0.2079 0.0185
P ×2 at 0.1880 0.1804 0.3122
P ×2 at 0.2629 0.5392 0.7371
P ×2 at 0.4755 0.7542 0.3209
O ×2 at 0.0442 0.8371 0.0787
O ×2 at 0.0205 0.0843 0.3727
O ×2 at 0.0697 0.4214 0.7233
O ×2 at 0.0757 0.1982 0.1692
O ×2 at 0.2219 0.3889 0.0323
O ×2 at 0.2392 0.3539 0.4100
O ×2 at 0.2527 0.6477 0.6393
O ×2 at 0.2983 0.8079 0.4238
O ×2 at 0.3364 0.6352 0.8882
O ×2 at 0.3258 0.1306 0.6495
O ×2 at 0.3250 0.0812 0.9703
O ×2 at 0.3958 0.7094 0.1660
O ×2 at 0.3864 0.0793 0.2605
O ×2 at 0.4594 0.4236 0.6678
Volume 490.9 Å³ per formula unit, formation energy -2568 kcal/mol

---

LiCoPO4
Space group P31c (No. 159), 42 atoms in the conventional cell
Cell: a = 7.436 Å, c = 9.531 Å
Li ×6 at 0.0589 0.5947 0.4918
Co ×6 at 0.2251 0.9418 0.2696
P ×2 at 0.3333 0.6667 0.1739
P ×2 at 0.0000 0.0000 0.0081
P ×2 at 0.3333 0.6667 0.7690
O ×6 at 0.0977 0.8738 0.4566
O ×6 at 0.1896 0.7458 0.1216
O ×6 at 0.3929 0.8835 0.8262
O ×2 at 0.3333 0.6667 0.3350
O ×2 at 0.0000 0.0000 0.1747
O ×2 at 0.3333 0.6667 0.6090
Volume 76.1 Å³ per formula unit, formation energy -361 kcal/mol
Same arrangement of atoms: LiMnPO4


# Crystal structures (±0.03 eV/atom)

LiCoPO4
Space group Pna2_1 (No. 33), 28 atoms in the conventional cell
Cell: a = 10.040 Å, b = 6.705 Å, c = 4.948 Å
Li ×4 at 0.1517 0.0003 0.7557; neighbours 4 O at 1.94–1.99 Å
Co ×4 at 0.6596 0.0019 0.7551; neighbours 4 O at 1.96 Å
P ×4 at 0.0949 0.7480 0.2497; neighbours 4 O at 1.53 Å
O ×4 at 0.0549 0.2538 0.8120; neighbours 1 P at 1.54 Å, 1 Co at 1.97 Å, 1 Li at 1.98 Å
O ×4 at 0.1204 0.7493 0.9431; neighbours 1 P at 1.54 Å, 1 Li at 1.95 Å, 1 Co at 1.96 Å
O ×4 at 0.1567 0.9366 0.3728; neighbours 1 P at 1.53 Å, 1 Li at 1.94 Å, 1 Co at 1.98 Å
O ×4 at 0.1620 0.5602 0.3657; neighbours 1 P at 1.54 Å, 1 Co at 1.97 Å, 1 Li at 1.99 Å
Volume 83.3 Å³ per formula unit, formation energy -2.303 eV/atom

---

LiCoPO4
Space group Pnma (No. 62), 28 atoms in the conventional cell
Cell: a = 10.045 Å, b = 6.125 Å, c = 4.664 Å
Li ×4 at 0.2147 0.7500 0.4903; neighbours 6 O at 1.98–2.29 Å
Co ×4 at 0.0000 0.5000 0.0000; neighbours 6 O at 2.07–2.14 Å
P ×4 at 0.0947 0.2500 0.4193; neighbours 4 O at 1.53–1.58 Å
O ×4 at 0.0485 0.7500 0.7192; neighbours 1 P at 1.58 Å, 1 Li at 1.98 Å, 2 Co at 2.07 Å
O ×4 at 0.0867 0.2500 0.7493; neighbours 1 P at 1.54 Å, 2 Co at 2.11 Å, 1 Li at 2.29 Å
O ×8 at 0.1597 0.0441 0.2973; neighbours 1 P at 1.53 Å, 2 Li at 2.09–2.29 Å, 1 Co at 2.14 Å
Volume 71.7 Å³ per formula unit, formation energy -2.276 eV/atom